# Relaxed crystal structures (computed, machine-learned potential, ±1.2 kcal/mol per atom)

LiZr2N3
Space group Cmcm (No. 63), 24 atoms in the conventional cell
Cell: a = 11.365 Å, b = 6.580 Å, c = 4.385 Å
Li ×4 at 0.5000 0.1339 0.7500
Zr ×8 at 0.6586 0.6782 0.7500
N ×8 at 0.1816 0.1490 0.2500
N ×4 at 0.5000 0.1851 0.2500
Volume 82.0 Å³ per formula unit, formation energy -201 kcal/mol

H11PN2O4
Space group P2_1/c (No. 14), 72 atoms in the conventional cell
Cell: a = 6.297 Å, b = 8.100 Å, c = 12.594 Å, β = 99.36 °
P ×4 at 0.2154 0.0638 0.3676
H ×4 at 0.7393 0.0650 0.5571
H ×4 at 0.6770 0.7961 0.8078
H ×4 at 0.6865 0.7113 0.9326
H ×4 at 0.8123 0.6157 0.8419
H ×4 at 0.5465 0.6171 0.8232
H ×4 at 0.1796 0.7825 0.6166
H ×4 at 0.2792 0.5982 0.6562
H ×4 at 0.4267 0.7255 0.5912
H ×4 at 0.2061 0.6362 0.5228
H ×4 at 0.1935 0.0760 0.8994
H ×4 at 0.1056 0.9423 0.8154
N ×4 at 0.3189 0.3123 0.1487
N ×4 at 0.2727 0.8144 0.0961
O ×4 at 0.2988 0.2210 0.4267
O ×4 at 0.9730 0.0638 0.3318
O ×4 at 0.3396 0.0235 0.2766
O ×4 at 0.1449 0.9615 0.8925
Volume 158.5 Å³ per formula unit, formation energy -401 kcal/mol